# Relaxed crystal structures (computed, ±0.03 eV per atom)

DyWBrO4
Space group P-1 (No. 2), 28 atoms in the conventional cell
Cell: a = 6.878 Å, b = 7.215 Å, c = 10.859 Å, α = 104.23 °, β = 107.65 °, γ = 93.64 °
Dy ×2 at 0.6531 0.1173 0.7308; neighbours 5 O at 2.26–2.83 Å, 3 Br at 2.87–2.90 Å
Dy ×2 at 0.3819 0.6578 0.7682; neighbours 7 O at 2.27–3.21 Å, 1 Br at 2.95 Å
W ×2 at 0.7295 0.8133 0.1326; neighbours 4 O at 1.76–1.80 Å
W ×2 at 0.7701 0.5927 0.6257; neighbours 5 O at 1.76–2.83 Å
Br ×2 at 0.2603 0.0008 0.5201; neighbours 2 Dy at 2.87–2.90 Å
Br ×2 at 0.1874 0.7148 0.9795; neighbours 2 Dy at 2.90–2.95 Å
O ×2 at 0.6638 0.7286 0.9567; neighbours 1 W at 1.76 Å, 1 Dy at 2.27 Å
O ×2 at 0.9988 0.8750 0.2068; neighbours 1 W at 1.76 Å, 1 Dy at 2.27 Å
O ×2 at 0.6281 0.6422 0.2001; neighbours 1 W at 1.79 Å, 2 Dy at 2.27–2.83 Å
O ×2 at 0.4024 0.9862 0.8210; neighbours 1 W at 1.80 Å, 2 Dy at 2.28–2.47 Å
O ×2 at 0.0375 0.6554 0.6669; neighbours 1 W at 1.76 Å, 1 Dy at 2.29 Å
O ×2 at 0.7257 0.4088 0.6999; neighbours 1 W at 1.77 Å, 2 Dy at 2.26–3.21 Å
O ×2 at 0.6629 0.5066 0.4478; neighbours 2 W at 1.78–2.83 Å, 1 Dy at 2.27 Å
O ×2 at 0.6551 0.7908 0.7018; neighbours 1 W at 1.82 Å, 2 Dy at 2.30–2.43 Å
Volume 123.0 Å³ per formula unit, formation energy -18.78 eV per formula unit

---

RbNdMo2O8
Space group C2/c (No. 15), 48 atoms in the conventional cell
Cell: a = 10.717 Å, b = 10.500 Å, c = 7.767 Å, β = 130.93 °
Rb ×4 at 0.5000 0.6936 0.2500; neighbours 12 O at 2.83–3.26 Å
Nd ×4 at 0.5000 0.2699 0.2500; neighbours 8 O at 2.33–2.63 Å
Mo ×8 at 0.3079 0.9991 0.2624; neighbours 6 O at 1.74–2.48 Å
O ×8 at 0.3136 0.9233 0.0685; neighbours 2 Mo at 1.74–2.48 Å, 2 Rb at 2.83 Å
O ×8 at 0.7649 0.1570 0.3665; neighbours 1 Mo at 1.83 Å, 2 Nd at 2.44–2.63 Å, 1 Rb at 3.21 Å
O ×8 at 0.5265 0.1059 0.4746; neighbours 2 Mo at 1.95–2.10 Å, 1 Nd at 2.33 Å, 1 Rb at 3.14 Å
O ×8 at 0.1305 0.9293 0.1951; neighbours 1 Mo at 1.77 Å, 1 Nd at 2.39 Å, 2 Rb at 3.04–3.26 Å
Volume 165.1 Å³ per formula unit, formation energy -30.63 eV per formula unit